Cs3GO3, G = La, Dy, Ho, Er and Tm, space group C2/m (No. 12) (calculated, ±3 kJ/mol per atom)

compound  a (Å)  b (Å)   c (Å)  β (°)  G–O distance (Å)  formation energy from the elements (kJ/mol)
Cs3LaO3   8.047  12.820  7.683  98.8   2.23              -1390
Cs3DyO3   7.897  12.560  7.560  100.5  2.11              -1466
Cs3HoO3   7.870  12.556  7.562  100.7  2.10              -1472
Cs3ErO3   7.874  12.539  7.534  100.9  2.09              -1480
Cs3TmO3   7.856  12.517  7.525  101.1  2.08              -1486